Relaxed crystal structures (computed, from a machine-learned potential, ±0.05 eV per atom)

Sc2OsTl
Space group Imm2 (No. 44), 8 atoms in the conventional cell
Cell: a = 3.309 Å, b = 4.706 Å, c = 10.136 Å
Sc ×2 at 0.0000 0.5000 0.3735; neighbours 4 Os at 2.88 Å, 6 Sc at 3.20–3.34 Å, 4 Tl at 3.26 Å
Sc ×2 at 0.0000 0.0000 0.1599; neighbours 4 Os at 2.70–3.76 Å, 4 Tl at 2.95 Å, 6 Sc at 3.20–3.34 Å
Tl ×2 at 0.5000 0.5000 0.0963; neighbours 2 Os at 2.83 Å, 8 Sc at 2.95–3.26 Å, 2 Tl at 3.31 Å
Os ×2 at 0.5000 0.0000 0.3703; neighbours 8 Sc at 2.70–3.76 Å, 2 Tl at 2.83 Å, 2 Os at 3.31 Å
Volume 78.9 Å³ per formula unit, formation energy -0.65 eV per formula unit

ScVOs2
Space group Fm-3m (No. 225), 16 atoms in the conventional cell
Cell: a = 6.185 Å
Sc ×4 at 0.5000 0.0000 0.5000; neighbours 8 Os at 2.68 Å, 6 V at 3.09 Å
V ×4 at 0.0000 0.5000 0.0000; neighbours 8 Os at 2.68 Å, 6 Sc at 3.09 Å
Os ×8 at 0.7500 0.2500 0.7500; neighbours 4 V at 2.68 Å, 4 Sc at 2.68 Å, 6 Os at 3.09 Å
Volume 59.2 Å³ per formula unit, formation energy -1.36 eV per formula unit
Same arrangement of atoms: Nb2ReRh, YbDyPd2, TiTaOs2, ErLuPd2

Sc2OsZn
Space group Fm-3m (No. 225), 16 atoms in the conventional cell
Cell: a = 6.501 Å
Sc ×8 at 0.2500 0.7500 0.2500; neighbours 4 Os at 2.82 Å, 4 Zn at 2.82 Å, 6 Sc at 3.25 Å
Zn ×4 at 0.5000 0.5000 0.5000; neighbours 8 Sc at 2.82 Å, 6 Os at 3.25 Å
Os ×4 at 0.0000 0.5000 0.5000; neighbours 8 Sc at 2.82 Å, 6 Zn at 3.25 Å
Volume 68.7 Å³ per formula unit, formation energy -1.57 eV per formula unit
Same arrangement of atoms: LuPd2Bi, MnRh2Al, NaAuCd2, LuPd2Sb

OsSi
Space group P2_13 (No. 198), 8 atoms in the conventional cell
Cell: a = 4.745 Å
Si ×4 at 0.1636 0.3364 0.6636; neighbours 7 Os at 2.37–2.75 Å
Os ×4 at 0.8755 0.6245 0.3755; neighbours 7 Si at 2.37–2.75 Å, 6 Os at 2.91 Å
Volume 26.7 Å³ per formula unit, formation energy -0.62 eV per formula unit
Same arrangement of atoms: RuSi, CoSi, MnSi, MnGe

OsSi3
Space group Cm (No. 8), 8 atoms in the conventional cell
Cell: a = 8.015 Å, b = 3.854 Å, c = 4.950 Å, β = 127.61 °
Si ×2 at 0.6810 0.0000 0.0978; neighbours 2 Si at 2.27–2.53 Å, 3 Os at 2.37–2.57 Å
Si ×2 at 0.3232 0.0000 0.7560; neighbours 2 Si at 2.27–2.50 Å, 3 Os at 2.38–2.57 Å
Si ×2 at 0.9884 0.5000 0.4605; neighbours 2 Os at 2.42 Å, 2 Si at 2.50–2.53 Å
Os ×2 at 0.0073 0.0000 0.1858; neighbours 8 Si at 2.37–2.57 Å
Volume 60.6 Å³ per formula unit, formation energy -0.05 eV per formula unit

Os2Si3
Space group Pbcn (No. 60), 40 atoms in the conventional cell
Cell: a = 11.130 Å, b = 8.951 Å, c = 5.574 Å
Si ×8 at 0.3699 0.6077 0.1041; neighbours 5 Os at 2.33–3.11 Å
Si ×8 at 0.1812 0.5637 0.4096; neighbours 5 Os at 2.37–2.78 Å, 1 Si at 2.64 Å
Si ×8 at 0.4264 0.2060 0.0556; neighbours 5 Os at 2.38–2.58 Å, 1 Si at 2.64 Å
Os ×4 at 0.5000 0.4243 0.2500; neighbours 6 Si at 2.33–2.46 Å, 4 Os at 3.01–3.10 Å
Os ×4 at 0.5000 0.9612 0.2500; neighbours 8 Si at 2.39–2.78 Å, 4 Os at 2.87–3.04 Å
Os ×8 at 0.2548 0.8129 0.2626; neighbours 8 Si at 2.37–3.11 Å, 4 Os at 3.01–3.04 Å
Volume 69.4 Å³ per formula unit, formation energy -1.93 eV per formula unit

OsSi2
Space group Cmce (No. 64), 48 atoms in the conventional cell
Cell: a = 10.127 Å, b = 8.094 Å, c = 8.197 Å
Si ×16 at 0.3730 0.5528 0.7239; neighbours 4 Os at 2.46–2.49 Å, 4 Si at 2.53–2.60 Å
Si ×16 at 0.8716 0.7221 0.0588; neighbours 4 Os at 2.45–2.51 Å, 3 Si at 2.55–2.60 Å
Os ×8 at 0.0000 0.8123 0.8185; neighbours 8 Si at 2.46–2.51 Å, 2 Os at 3.04 Å
Os ×8 at 0.2143 0.5000 0.5000; neighbours 8 Si at 2.45–2.48 Å, 2 Os at 3.04 Å
Volume 42.0 Å³ per formula unit, formation energy -1.17 eV per formula unit

SmOsSi3
Space group I4mm (No. 107), 10 atoms in the conventional cell
Cell: a = 4.174 Å, c = 9.928 Å
Sm ×2 at 0.5000 0.5000 0.4966; neighbours 12 Si at 3.05–3.36 Å, 5 Os at 3.34–3.41 Å, 4 Sm at 4.17 Å
Si ×2 at 0.0000 0.0000 0.4194; neighbours 1 Os at 2.32 Å, 4 Si at 2.61 Å, 4 Sm at 3.05 Å
Si ×4 at 0.5000 0.0000 0.2622; neighbours 2 Os at 2.35 Å, 2 Si at 2.61 Å, 4 Sm at 3.13–3.36 Å
Os ×2 at 0.5000 0.5000 0.1535; neighbours 5 Si at 2.32–2.35 Å, 5 Sm at 3.34–3.41 Å
Volume 86.5 Å³ per formula unit, formation energy -3.03 eV per formula unit
Same arrangement of atoms: LaIrSi3, HoIrSi3, PrRhGe3, LaRhSi3